Relaxed crystal structures (computed, ±0.05 eV per atom)

### PrH3O3
Space group P6_3/m (No. 176), 14 atoms in the conventional cell
Cell: a = 6.425 Å, c = 3.732 Å
Pr ×2 at 0.3333 0.6667 0.7500
H ×6 at 0.1344 0.8593 0.2500
O ×6 at 0.0831 0.6907 0.2500
Volume 66.7 Å³ per formula unit, formation energy -14.90 eV per formula unit

### Ca2AgGe
Space group Fm-3m (No. 225), 16 atoms in the conventional cell
Cell: a = 7.253 Å
Ca ×8 at 0.2500 0.2500 0.7500
Ag ×4 at 0.5000 0.5000 0.5000
Ge ×4 at 0.0000 0.0000 0.0000
Volume 95.4 Å³ per formula unit, formation energy -1.79 eV per formula unit

### La3Ir3O11
Space group Pn-3 (No. 201), 68 atoms in the conventional cell, origin choice 2
Cell: a = 9.450 Å
La ×4 at 0.5000 0.5000 0.5000
La ×8 at 0.8864 0.8864 0.8864
Ir ×12 at 0.9071 0.2500 0.7500
O ×24 at 0.5846 0.2532 0.9588
O ×8 at 0.1441 0.3559 0.1441
O ×12 at 0.1122 0.7500 0.7500
Volume 211.0 Å³ per formula unit, formation energy -36.87 eV per formula unit